Relaxed crystal structures (computed, from a machine-learned potential, ±0.03 eV per atom)

MgMo2W2Te4Se2S2
Space group P1 (No. 1), 13 atoms in the conventional cell
Cell: a = 3.367 Å, b = 3.367 Å, c = 39.111 Å, α = 89.22 °, β = 88.20 °, γ = 60.00 °
Mg ×1 at 0.5550 0.4646 0.5494; neighbours 1 S at 2.64 Å, 1 Te at 3.14 Å
Te ×1 at 0.3080 0.1184 0.3253; neighbours 3 W at 2.69 Å
Te ×1 at 0.4837 0.4669 0.7251; neighbours 3 W at 2.69 Å
Te ×1 at 0.3444 0.1152 0.2298; neighbours 3 W at 2.69 Å
Te ×1 at 0.5201 0.4637 0.6297; neighbours 3 W at 2.69 Å, 1 Mg at 3.14 Å
Mo ×1 at 0.3917 0.1134 0.1049; neighbours 6 Se at 2.54 Å
Mo ×1 at 0.2619 0.1293 0.4440; neighbours 6 S at 2.45 Å
W ×1 at 0.6596 0.4502 0.2776; neighbours 6 Te at 2.69 Å, 6 W at 3.37 Å
W ×1 at 0.8352 0.7986 0.6774; neighbours 6 Te at 2.69 Å, 6 W at 3.37 Å
Se ×1 at 0.7410 0.4454 0.0631; neighbours 3 Mo at 2.54 Å
Se ×1 at 0.7091 0.4481 0.1467; neighbours 3 Mo at 2.54 Å
S ×1 at 0.6097 0.4613 0.4060; neighbours 3 Mo at 2.45 Å
S ×1 at 0.5807 0.4639 0.4819; neighbours 3 Mo at 2.45 Å, 1 Mg at 2.64 Å
Volume 383.8 Å³ per formula unit, formation energy -4.87 eV per formula unit

MgMo2W2Te2Se4S2
Space group P1 (No. 1), 13 atoms in the conventional cell
Cell: a = 3.299 Å, b = 3.299 Å, c = 38.482 Å, α = 88.24 °, β = 89.00 °, γ = 60.00 °
Mg ×1 at 0.4626 0.9824 0.4457; neighbours 1 S at 2.72 Å, 1 Se at 2.90 Å
Te ×1 at 0.4419 0.8169 0.9441; neighbours 3 Mo at 2.68 Å, 6 Te at 3.30 Å
Te ×1 at 0.4453 0.8502 0.8461; neighbours 3 Mo at 2.68 Å, 6 Te at 3.30 Å
Mo ×1 at 0.1102 0.5002 0.8951; neighbours 6 Te at 2.68 Å, 6 Mo at 3.30 Å
Mo ×1 at 0.4533 0.8896 0.7178; neighbours 6 Se at 2.52 Å
W ×1 at 0.1285 0.6068 0.5557; neighbours 6 S at 2.43 Å
W ×1 at 0.7979 0.3652 0.3269; neighbours 6 Se at 2.53 Å
Se ×1 at 0.1214 0.5710 0.6747; neighbours 3 Mo at 2.52 Å
Se ×1 at 0.4659 0.0466 0.2837; neighbours 3 W at 2.53 Å
Se ×1 at 0.1186 0.5416 0.7609; neighbours 3 Mo at 2.53 Å
Se ×1 at 0.4632 0.0170 0.3703; neighbours 3 W at 2.53 Å, 1 Mg at 2.90 Å
S ×1 at 0.4606 0.9267 0.5951; neighbours 3 W at 2.43 Å
S ×1 at 0.4631 0.9536 0.5162; neighbours 3 W at 2.44 Å, 1 Mg at 2.72 Å
Volume 362.6 Å³ per formula unit, formation energy -6.93 eV per formula unit

MgMo2W2Te4Se2S2
Space group P1 (No. 1), 13 atoms in the conventional cell
Cell: a = 3.352 Å, b = 3.352 Å, c = 29.437 Å, α = 86.75 °, β = 86.74 °, γ = 60.00 °
Mg ×1 at 0.1340 0.4806 0.8830; neighbours 1 Se at 2.82 Å, 1 Te at 3.11 Å
Te ×1 at 0.3253 0.6606 0.3285; neighbours 3 Mo at 2.69 Å
Te ×1 at 0.1700 0.5204 0.7770; neighbours 3 W at 2.69 Å, 1 Mg at 3.11 Å
Te ×1 at 0.3676 0.7025 0.2015; neighbours 3 Mo at 2.69 Å
Te ×1 at 0.2127 0.5627 0.6497; neighbours 3 W at 2.69 Å
Mo ×1 at 0.4197 0.7608 0.0349; neighbours 6 Se at 2.54 Å
Mo ×1 at 0.0131 0.3483 0.2650; neighbours 6 Te at 2.69 Å, 6 Mo at 3.35 Å
W ×1 at 0.2700 0.6150 0.4892; neighbours 6 S at 2.45 Å
W ×1 at 0.8579 0.2083 0.7135; neighbours 6 Te at 2.69 Å, 6 W at 3.35 Å
Se ×1 at 0.1049 0.4460 0.9790; neighbours 3 Mo at 2.54 Å, 1 Mg at 2.82 Å
Se ×1 at 0.0677 0.4089 0.0907; neighbours 3 Mo at 2.54 Å
S ×1 at 0.9537 0.2986 0.4380; neighbours 3 W at 2.45 Å
S ×1 at 0.9194 0.2647 0.5404; neighbours 3 W at 2.45 Å
Volume 285.8 Å³ per formula unit, formation energy -5.42 eV per formula unit

MgMo2W2Te4Se2S2
Space group P1 (No. 1), 13 atoms in the conventional cell
Cell: a = 3.355 Å, b = 3.355 Å, c = 38.984 Å, α = 88.89 °, β = 88.19 °, γ = 60.00 °
Mg ×1 at 0.7693 0.7835 0.7965; neighbours 1 S at 2.71 Å, 1 Te at 3.10 Å
Te ×1 at 0.9352 0.8111 0.3081; neighbours 3 W at 2.69 Å
Te ×1 at 0.7093 0.7789 0.9717; neighbours 3 Mo at 2.69 Å
Te ×1 at 0.7419 0.7841 0.8760; neighbours 3 Mo at 2.69 Å, 1 Mg at 3.10 Å
Te ×1 at 0.9025 0.8058 0.4041; neighbours 3 W at 2.69 Å
Mo ×1 at 0.3922 0.4481 0.9238; neighbours 6 Te at 2.69 Å, 6 Mo at 3.35 Å
Mo ×1 at 0.8610 0.7936 0.5298; neighbours 6 Se at 2.54 Å
W ×1 at 0.1409 0.1191 0.6886; neighbours 6 S at 2.45 Å
W ×1 at 0.2522 0.1418 0.3560; neighbours 6 Te at 2.69 Å, 6 W at 3.35 Å
Se ×1 at 0.1800 0.1246 0.5719; neighbours 3 Mo at 2.54 Å
Se ×1 at 0.2086 0.1293 0.4877; neighbours 3 Mo at 2.54 Å
S ×1 at 0.8207 0.7878 0.6503; neighbours 3 W at 2.45 Å
S ×1 at 0.7945 0.7837 0.7270; neighbours 3 W at 2.45 Å, 1 Mg at 2.71 Å
Volume 379.8 Å³ per formula unit, formation energy -5.21 eV per formula unit